Crystal structures (calculated, from a machine-learned potential, ±0.7 kcal/mol per atom)

Li2NiP2O7
Space group C2/c (No. 15), 48 atoms in the conventional cell
Cell: a = 15.238 Å, b = 4.795 Å, c = 8.610 Å, β = 113.26 °
Li ×8 at 0.1895 0.1325 0.5510; neighbours 4 O at 1.88–1.95 Å
Ni ×4 at 0.0000 0.0000 0.5000; neighbours 4 O at 1.96 Å
P ×8 at 0.8985 0.3796 0.6896; neighbours 4 O at 1.49–1.63 Å
O ×4 at 0.0000 0.4555 0.2500; neighbours 2 P at 1.63 Å
O ×8 at 0.9004 0.8344 0.0602; neighbours 1 P at 1.52 Å, 1 Li at 1.95 Å, 1 Ni at 1.96 Å
O ×8 at 0.1775 0.5945 0.8798; neighbours 1 P at 1.49 Å, 2 Li at 1.88–1.93 Å
O ×8 at 0.1025 0.2372 0.6532; neighbours 1 P at 1.52 Å, 1 Li at 1.93 Å, 1 Ni at 1.96 Å
Volume 144.5 Å³ per formula unit, formation energy -660 kcal/mol

LiNiP4O12
Space group Cc (No. 9), 72 atoms in the conventional cell
Cell: a = 9.234 Å, b = 13.040 Å, c = 7.372 Å, β = 100.59 °
Li ×4 at 0.6813 0.8538 0.6987; neighbours 5 O at 1.87–2.43 Å
Ni ×4 at 0.5001 0.6345 0.2720; neighbours 6 O at 1.85–2.13 Å
P ×4 at 0.5948 0.1666 0.5976; neighbours 4 O at 1.45–1.60 Å
P ×4 at 0.1221 0.9213 0.1918; neighbours 4 O at 1.48–1.58 Å
P ×4 at 0.8579 0.0753 0.8531; neighbours 4 O at 1.48–1.58 Å
P ×4 at 0.4131 0.8474 0.3558; neighbours 4 O at 1.45–1.60 Å
O ×4 at 0.7239 0.0918 0.6928; neighbours 2 P at 1.56–1.60 Å
O ×4 at 0.4921 0.6249 0.7794; neighbours 2 P at 1.58 Å
O ×4 at 0.4548 0.8815 0.1638; neighbours 2 P at 1.59 Å
O ×4 at 0.8775 0.9603 0.8661; neighbours 1 P at 1.51 Å, 1 Ni at 1.89 Å, 1 Li at 2.43 Å
O ×4 at 0.3754 0.7329 0.3399; neighbours 1 P at 1.53 Å, 1 Ni at 1.85 Å, 1 Li at 2.21 Å
O ×4 at 0.6245 0.7307 0.1934; neighbours 1 P at 1.51 Å, 1 Ni at 1.86 Å
O ×4 at 0.5212 0.8833 0.5119; neighbours 1 P at 1.45 Å, 1 Li at 1.87 Å
O ×4 at 0.1375 0.8626 0.0250; neighbours 1 P at 1.48 Å, 1 Ni at 2.05 Å
O ×4 at 0.2598 0.0984 0.8504; neighbours 2 P at 1.58 Å
O ×4 at 0.1049 0.9646 0.6711; neighbours 1 P at 1.50 Å, 1 Ni at 1.85 Å
O ×4 at 0.5812 0.1584 0.3985; neighbours 1 P at 1.45 Å, 1 Li at 1.88 Å
O ×4 at 0.8403 0.8706 0.5247; neighbours 1 P at 1.48 Å, 1 Ni at 2.13 Å, 1 Li at 2.13 Å
Volume 218.2 Å³ per formula unit, formation energy -924 kcal/mol

LiNiP4O12
Space group C2/m (No. 12), 72 atoms in the conventional cell
Cell: a = 16.446 Å, b = 12.065 Å, c = 5.016 Å, β = 101.15 °
Li ×4 at 0.0942 0.5000 0.5517; neighbours 2 O at 1.84 Å
Ni ×4 at 0.7500 0.2500 0.0000; neighbours 6 O at 1.86–2.09 Å
P ×8 at 0.0803 0.2866 0.1764; neighbours 4 O at 1.47–1.59 Å
P ×8 at 0.6886 0.6213 0.4906; neighbours 4 O at 1.48–1.58 Å
O ×8 at 0.2927 0.3727 0.2037; neighbours 1 P at 1.51 Å, 1 Ni at 1.86 Å
O ×4 at 0.0000 0.7690 0.0000; neighbours 2 P at 1.59 Å
O ×8 at 0.1430 0.6992 0.9965; neighbours 1 P at 1.51 Å, 1 Ni at 1.86 Å
O ×8 at 0.9423 0.6148 0.6817; neighbours 1 P at 1.47 Å, 1 Li at 1.84 Å
O ×8 at 0.8942 0.1869 0.6169; neighbours 2 P at 1.58 Å
O ×4 at 0.6553 0.5000 0.4199; neighbours 2 P at 1.58 Å
O ×8 at 0.2451 0.6508 0.6569; neighbours 1 P at 1.48 Å, 1 Ni at 2.09 Å
Volume 244.1 Å³ per formula unit, formation energy -914 kcal/mol

LiNiP4O12
Space group P2_1 (No. 4), 36 atoms in the conventional cell
Cell: a = 7.037 Å, b = 7.989 Å, c = 7.307 Å, β = 90.12 °
Li ×2 at 0.0611 0.1933 0.7280; neighbours 3 O at 1.88–2.01 Å
Ni ×2 at 0.6417 0.0019 0.7280; neighbours 6 O at 1.85–2.12 Å
P ×2 at 0.5627 0.6218 0.6284; neighbours 4 O at 1.50–1.57 Å
P ×2 at 0.1517 0.5906 0.6394; neighbours 4 O at 1.46–1.61 Å
P ×2 at 0.6479 0.3655 0.9167; neighbours 4 O at 1.46–1.60 Å
P ×2 at 0.0470 0.3047 0.0831; neighbours 4 O at 1.46–1.59 Å
O ×2 at 0.8471 0.1227 0.5628; neighbours 1 P at 1.50 Å, 1 Li at 2.01 Å, 1 Ni at 2.12 Å
O ×2 at 0.4405 0.0374 0.5557; neighbours 1 P at 1.50 Å, 1 Ni at 1.91 Å
O ×2 at 0.6644 0.7871 0.6246; neighbours 1 P at 1.50 Å, 1 Ni at 1.88 Å
O ×2 at 0.3602 0.6376 0.7154; neighbours 2 P at 1.57–1.61 Å
O ×2 at 0.6732 0.5058 0.7633; neighbours 2 P at 1.56–1.60 Å
O ×2 at 0.8609 0.9725 0.8723; neighbours 1 P at 1.52 Å, 1 Ni at 1.88 Å
O ×2 at 0.0336 0.7386 0.7265; neighbours 2 P at 1.58 Å
O ×2 at 0.1564 0.1833 0.9777; neighbours 1 P at 1.46 Å, 1 Li at 1.94 Å
O ×2 at 0.5837 0.2118 0.8184; neighbours 1 P at 1.49 Å, 1 Ni at 1.85 Å
O ×2 at 0.0964 0.4249 0.7040; neighbours 1 P at 1.46 Å, 1 Li at 1.88 Å
O ×2 at 0.4720 0.9191 0.9315; neighbours 1 P at 1.46 Å, 1 Ni at 2.02 Å
O ×2 at 0.8594 0.3442 0.9754; neighbours 2 P at 1.56 Å
Volume 205.4 Å³ per formula unit, formation energy -901 kcal/mol